# Ternary chlorides from TcCl4 and chlorides of the alkali metals (computed, machine-learned potential, ±1.5 kcal/mol)

element	reaction	reaction energy per formula unit formed (kcal/mol)	change in volume (%)
K	2 KCl + TcCl4 = K2TcCl6	-23	-5.4
Rb	2 RbCl + TcCl4 = Rb2TcCl6	-32	-8.1
Cs	2 CsCl + TcCl4 = Cs2TcCl6	-38	1.3

* * *

# Ternary bromides from TeBr4 and bromides of the alkali metals (±6 kcal/mol)

| element | reaction | reaction energy per formula unit formed (kcal/mol) | change in volume (%) |
| --- | --- | --- | --- |
| K | 2 KBr + TeBr4 -> K2TeBr6 | -6 | -3.9 |
| Rb | 2 RbBr + TeBr4 -> Rb2TeBr6 | -12 | -7.3 |
| Cs | 2 CsBr + TeBr4 -> Cs2TeBr6 | -20 | -1.5 |

* * *

# Ternary chlorides from TeCl4 and chlorides of the alkali metals (±30 kJ/mol)

- K: reaction 2 KCl + TeCl4 ⟶ K2TeCl6, reaction energy per formula unit formed -16 kJ/mol
- Rb: reaction 2 RbCl + TeCl4 ⟶ Rb2TeCl6, reaction energy per formula unit formed -61 kJ/mol
- Cs: reaction 2 CsCl + TeCl4 ⟶ Cs2TeCl6, reaction energy per formula unit formed -95 kJ/mol

* * *

# Ternary oxides from TiO2 and oxides of the alkali metals (±0.2 eV)

element  reaction                    energy per formula unit of product (eV)
Li       3 Li2O + 2 TiO2 ⟶ Li6Ti2O7  -2.60
Na       3 Na2O + 2 TiO2 ⟶ Na6Ti2O7  -4.16
K        3 K2O + 2 TiO2 ⟶ K6Ti2O7    -5.84
Rb       3 Rb2O + 2 TiO2 ⟶ Rb6Ti2O7  -6.37
Cs       3 Cs2O + 2 TiO2 ⟶ Cs6Ti2O7  -6.19

* * *

# Ternary chlorides from TmCl3 and chlorides of the alkali metals (±0.07 eV)

- Na: reaction 3 NaCl + TmCl3 = Na3TmCl6, reaction energy per formula unit formed -0.12 eV
- K: reaction 3 KCl + TmCl3 = K3TmCl6, reaction energy per formula unit formed -0.62 eV
- Rb: reaction 3 RbCl + TmCl3 = Rb3TmCl6, reaction energy per formula unit formed -0.85 eV
- Cs: reaction 3 CsCl + TmCl3 = Cs3TmCl6, reaction energy per formula unit formed -0.26 eV

* * *

# Ternary oxides from UO3 and oxides of the alkali metals (±3 kcal/mol)

| element | reaction | energy per formula unit of product (kcal/mol) |
| --- | --- | --- |
| Li | Li2O + UO3 → Li2UO4 | -36 |
| Na | Na2O + UO3 → Na2UO4 | -64 |
| K | K2O + UO3 → K2UO4 | -83 |
| Rb | Rb2O + UO3 → Rb2UO4 | -89 |
| Cs | Cs2O + UO3 → Cs2UO4 | -87 |